# Relaxed crystal structure (calculated, ±5 kJ/mol per atom)

### NaMg6Ti
Space group P4/mmm (No. 123), 8 atoms in the conventional cell
Cell: a = 6.397 Å, c = 4.428 Å
Na ×1 at 0.0000 0.0000 0.5000; neighbours 12 Mg at 3.20–3.26 Å
Mg ×2 at 0.0000 0.5000 0.5000; neighbours 8 Mg at 3.17 Å, 2 Ti at 3.20 Å, 2 Na at 3.20 Å
Mg ×4 at 0.7354 0.7354 0.0000; neighbours 8 Mg at 3.01–3.39 Å, 2 Ti at 3.07 Å, 2 Na at 3.26 Å
Ti ×1 at 0.5000 0.5000 0.5000; neighbours 12 Mg at 3.07–3.20 Å
Volume 181.2 Å³ per formula unit, formation energy 99 kJ/mol
Same arrangement of atoms: NaMg6Nb, NaMg6Zr, CaMg6Nb, LiMg6Nb

* * *

# Relaxed crystal structure (±0.05 eV/atom)

### NaMg6Ti
Space group P-6m2 (No. 187), 8 atoms in the conventional cell
Cell: a = 6.393 Å, c = 5.068 Å
Na ×1 at 0.6667 0.3333 0.5000; neighbours 12 Mg at 3.16–3.20 Å
Mg ×3 at 0.4965 0.9931 0.0000; neighbours 8 Mg at 3.13–3.26 Å, 2 Na at 3.16 Å, 2 Ti at 3.20 Å
Mg ×3 at 0.1605 0.3209 0.5000; neighbours 8 Mg at 3.08–3.32 Å, 2 Ti at 3.09 Å, 2 Na at 3.20 Å
Ti ×1 at 0.0000 0.0000 0.0000; neighbours 12 Mg at 3.09–3.20 Å
Volume 179.4 Å³ per formula unit, formation energy 0.127 eV/atom